Crystal structures (computed, ±0.03 eV per atom)

### Li2FeP2O7
Space group P-1 (No. 2), 24 atoms in the conventional cell
Cell: a = 5.338 Å, b = 6.367 Å, c = 8.736 Å, α = 107.37 °, β = 99.86 °, γ = 106.37 °
Li ×2 at 0.2010 0.7833 0.9663; neighbours 4 O at 1.93–2.41 Å
Li ×2 at 0.3126 0.2076 0.7618; neighbours 4 O at 1.88–2.09 Å
Fe ×2 at 0.1011 0.6039 0.3596; neighbours 6 O at 2.00–2.32 Å
P ×2 at 0.2426 0.1569 0.4050; neighbours 4 O at 1.50–1.60 Å
P ×2 at 0.6173 0.7016 0.8753; neighbours 4 O at 1.51–1.61 Å
O ×2 at 0.0627 0.9005 0.3432; neighbours 1 P at 1.51 Å, 1 Li at 1.88 Å, 1 Fe at 2.00 Å
O ×2 at 0.0708 0.3138 0.4201; neighbours 1 P at 1.53 Å, 2 Fe at 2.04–2.26 Å
O ×2 at 0.3253 0.5378 0.8298; neighbours 1 P at 1.52 Å, 2 Li at 1.98–2.01 Å, 1 Fe at 2.32 Å
O ×2 at 0.1755 0.4191 0.1365; neighbours 1 P at 1.51 Å, 1 Li at 1.93 Å, 1 Fe at 2.12 Å
O ×2 at 0.3117 0.1036 0.9567; neighbours 1 P at 1.51 Å, 3 Li at 1.99–2.41 Å
O ×2 at 0.5324 0.7676 0.4384; neighbours 1 P at 1.50 Å, 1 Li at 2.09 Å, 1 Fe at 2.13 Å
O ×2 at 0.6193 0.8294 0.7419; neighbours 2 P at 1.60 Å
Volume 130.5 Å³ per formula unit, formation energy -29.21 eV per formula unit

### CuPdF6
Space group P-1 (No. 2), 16 atoms in the conventional cell
Cell: a = 4.838 Å, b = 4.848 Å, c = 9.457 Å, α = 76.41 °, β = 76.34 °, γ = 60.96 °
Cu ×1 at 0.5000 0.5000 0.5000; neighbours 6 F at 1.90–2.16 Å
Cu ×1 at 0.0000 0.0000 0.0000; neighbours 6 F at 1.92–2.17 Å
Pd ×2 at 0.2249 0.2851 0.2499; neighbours 6 F at 1.87–1.93 Å
F ×2 at 0.2026 0.5528 0.3740; neighbours 1 Pd at 1.90 Å, 1 Cu at 1.97 Å
F ×2 at 0.8602 0.2498 0.3720; neighbours 1 Cu at 1.90 Å, 1 Pd at 1.93 Å
F ×2 at 0.5801 0.3153 0.1314; neighbours 1 Pd at 1.87 Å, 1 Cu at 2.17 Å
F ×2 at 0.2564 0.0070 0.1276; neighbours 1 Pd at 1.91 Å, 1 Cu at 1.94 Å
F ×2 at 0.0461 0.3518 0.8734; neighbours 1 Cu at 1.92 Å, 1 Pd at 1.92 Å
F ×2 at 0.5068 0.0685 0.6317; neighbours 1 Pd at 1.87 Å, 1 Cu at 2.16 Å
Volume 93.3 Å³ per formula unit, formation energy -11.66 eV per formula unit

### Cs3TmO3
Space group C2/m (No. 12), 28 atoms in the conventional cell
Cell: a = 7.856 Å, b = 12.517 Å, c = 7.525 Å, β = 101.05 °
Cs ×4 at 0.6424 0.0000 0.8516; neighbours 5 O at 2.78–3.28 Å
Cs ×4 at 0.5000 0.2926 0.0000; neighbours 6 O at 2.88–3.73 Å
Cs ×4 at 0.5000 0.2346 0.5000; neighbours 6 O at 3.06–3.63 Å
Tm ×4 at 0.8289 0.0000 0.3475; neighbours 4 O at 2.08–2.16 Å
O ×4 at 0.8953 0.0000 0.6395; neighbours 2 Tm at 2.15 Å, 5 Cs at 2.78–3.73 Å
O ×8 at 0.7024 0.8637 0.2310; neighbours 1 Tm at 2.08 Å, 6 Cs at 2.88–3.29 Å
Volume 181.6 Å³ per formula unit, formation energy -15.40 eV per formula unit